## Relaxed crystal structures (calculated, ±0.7 kcal/mol per atom)

Li6CoMn3O10
Space group P1 (No. 1), 20 atoms in the conventional cell
Cell: a = 4.968 Å, b = 4.975 Å, c = 7.462 Å, α = 71.41 °, β = 70.58 °, γ = 81.23 °
Li ×1 at 0.7066 0.4993 0.1011; neighbours 6 O at 1.99–2.20 Å
Li ×1 at 0.2980 0.5152 0.8874; neighbours 6 O at 1.98–2.24 Å
Li ×1 at 0.9076 0.5070 0.6942; neighbours 6 O at 2.02–2.15 Å
Li ×1 at 0.4900 0.4870 0.5083; neighbours 6 O at 2.02–2.19 Å
Li ×1 at 0.0934 0.4926 0.3103; neighbours 6 O at 1.99–2.17 Å
Li ×1 at 0.1988 0.0005 0.6012; neighbours 6 O at 2.01–2.09 Å
Mn ×1 at 0.0037 0.0012 0.9930; neighbours 6 O at 1.86–1.95 Å
Mn ×1 at 0.7964 0.9983 0.4068; neighbours 6 O at 1.86–1.95 Å
Mn ×1 at 0.3978 0.9991 0.2047; neighbours 6 O at 1.90–2.09 Å
Co ×1 at 0.6020 0.0008 0.7972; neighbours 6 O at 1.90–1.95 Å
O ×1 at 0.7709 0.7685 0.2454; neighbours 3 Mn at 1.95–2.09 Å, 3 Li at 2.03–2.19 Å
O ×1 at 0.3416 0.7824 0.0400; neighbours 2 Mn at 1.93–1.98 Å, 1 Co at 1.94 Å, 3 Li at 2.08–2.20 Å
O ×1 at 0.9330 0.7777 0.8580; neighbours 1 Mn at 1.86 Å, 1 Co at 1.94 Å, 4 Li at 2.00–2.13 Å
O ×1 at 0.5717 0.7711 0.6437; neighbours 1 Mn at 1.86 Å, 1 Co at 1.91 Å, 4 Li at 2.02–2.13 Å
O ×1 at 0.1399 0.7739 0.4361; neighbours 2 Mn at 1.90–1.93 Å, 4 Li at 1.99–2.17 Å
O ×1 at 0.6626 0.2176 0.9535; neighbours 2 Mn at 1.92–1.98 Å, 1 Co at 1.94 Å, 3 Li at 2.11–2.24 Å
O ×1 at 0.2540 0.2272 0.7682; neighbours 1 Mn at 1.86 Å, 1 Co at 1.95 Å, 4 Li at 1.98–2.15 Å
O ×1 at 0.8311 0.2265 0.5512; neighbours 1 Mn at 1.86 Å, 1 Co at 1.90 Å, 4 Li at 2.02–2.15 Å
O ×1 at 0.4695 0.2231 0.3457; neighbours 2 Mn at 1.90–1.93 Å, 4 Li at 2.02–2.17 Å
O ×1 at 0.0311 0.2311 0.1540; neighbours 3 Mn at 1.95–2.08 Å, 3 Li at 1.99–2.18 Å
Volume 164.6 Å³ per formula unit, formation energy -964 kcal/mol

Li9Co5Mn2O16
Space group C2 (No. 5), 64 atoms in the conventional cell
Cell: a = 9.899 Å, b = 11.220 Å, c = 4.856 Å, β = 109.14 °
Li ×4 at 0.2556 0.3746 0.5113; neighbours 6 O at 1.97–2.14 Å
Li ×4 at 0.2521 0.2542 0.0029; neighbours 6 O at 2.06–2.13 Å
Li ×4 at 0.7476 0.6257 0.4981; neighbours 6 O at 1.97–2.11 Å
Li ×4 at 0.7418 0.4960 0.0064; neighbours 6 O at 2.02–2.18 Å
Li ×2 at 0.0000 0.8763 0.0000; neighbours 6 O at 2.01–2.03 Å
Mn ×2 at 0.0000 0.9967 0.5000; neighbours 6 O at 1.87–1.95 Å
Mn ×2 at 0.0000 0.6284 0.0000; neighbours 6 O at 1.85–1.94 Å
Co ×2 at 0.0000 0.4995 0.5000; neighbours 6 O at 1.90–1.93 Å
Co ×2 at 0.0000 0.3745 0.0000; neighbours 6 O at 1.90 Å
Co ×2 at 0.0000 0.7511 0.5000; neighbours 6 O at 1.91–1.93 Å
Co ×2 at 0.0000 0.2498 0.5000; neighbours 6 O at 1.91 Å
Co ×2 at 0.0000 0.1245 0.0000; neighbours 6 O at 1.91 Å
O ×4 at 0.8850 0.8761 0.2767; neighbours 1 Mn at 1.87 Å, 1 Co at 1.91 Å, 4 Li at 1.97–2.06 Å
O ×4 at 0.8914 0.3752 0.2614; neighbours 3 Co at 1.90 Å, 3 Li at 2.08–2.10 Å
O ×4 at 0.8855 0.7412 0.7525; neighbours 1 Mn at 1.85 Å, 1 Co at 1.93 Å, 4 Li at 1.99–2.07 Å
O ×4 at 0.8917 0.2506 0.7608; neighbours 3 Co at 1.90–1.92 Å, 3 Li at 2.08–2.13 Å
O ×4 at 0.8901 0.6247 0.2571; neighbours 1 Mn at 1.91 Å, 2 Co at 1.93 Å, 3 Li at 2.10–2.13 Å
O ×4 at 0.8900 0.1248 0.2577; neighbours 2 Co at 1.91 Å, 1 Mn at 1.95 Å, 3 Li at 2.08–2.13 Å
O ×4 at 0.8910 0.4996 0.7611; neighbours 2 Co at 1.91 Å, 1 Mn at 1.94 Å, 3 Li at 2.11–2.18 Å
O ×4 at 0.3855 0.5068 0.7448; neighbours 1 Mn at 1.90 Å, 1 Co at 1.91 Å, 4 Li at 1.97–2.05 Å
Volume 254.7 Å³ per formula unit, formation energy -1418 kcal/mol

Li3CoMnO5
Space group C2/m (No. 12), 40 atoms in the conventional cell
Cell: a = 9.516 Å, b = 2.815 Å, c = 12.305 Å, β = 101.89 °
Li ×4 at 0.0955 0.0000 0.1980; neighbours 6 O at 1.99–2.10 Å
Li ×2 at 0.5000 0.0000 0.0000; neighbours 6 O at 2.06–2.10 Å
Li ×4 at 0.3019 0.0000 0.5895; neighbours 6 O at 1.98–2.23 Å
Li ×2 at 0.5000 0.5000 0.5000; neighbours 6 O at 2.03–2.06 Å
Mn ×4 at 0.3964 0.0000 0.3050; neighbours 6 O at 1.77–2.02 Å, 2 Mn at 2.81 Å
Co ×4 at 0.2993 0.5000 0.0988; neighbours 6 O at 1.91 Å
O ×4 at 0.2609 0.5000 0.2453; neighbours 1 Co at 1.91 Å, 2 Mn at 1.95 Å, 3 Li at 2.10–2.23 Å
O ×4 at 0.1652 0.0000 0.0481; neighbours 3 Co at 1.91 Å, 3 Li at 2.08–2.10 Å
O ×4 at 0.0669 0.5000 0.8511; neighbours 2 Co at 1.91 Å, 1 Mn at 2.02 Å, 3 Li at 2.06–2.09 Å
O ×4 at 0.4698 0.5000 0.6585; neighbours 2 Mn at 1.89 Å, 4 Li at 1.99–2.17 Å
O ×4 at 0.3470 0.0000 0.4362; neighbours 1 Mn at 1.77 Å, 5 Li at 1.98–2.06 Å
Volume 80.6 Å³ per formula unit, formation energy -462 kcal/mol

Li9Co5Mn2O16
Space group P-1 (No. 2), 32 atoms in the conventional cell
Cell: a = 2.824 Å, b = 4.874 Å, c = 18.898 Å, α = 93.02 °, β = 94.15 °, γ = 90.03 °
Li ×2 at 0.9482 0.3359 0.8920; neighbours 6 O at 1.90–2.39 Å
Li ×2 at 0.5551 0.1797 0.1136; neighbours 6 O at 1.88–2.33 Å
Li ×2 at 0.1918 0.0558 0.3777; neighbours 6 O at 2.07–2.09 Å
Li ×2 at 0.6923 0.5606 0.3787; neighbours 6 O at 2.05–2.11 Å
Li ×1 at 0.5000 0.5000 0.0000; neighbours 6 O at 1.97–2.05 Å
Mn ×2 at 0.8693 0.6335 0.7492; neighbours 6 O at 1.89–1.96 Å
Co ×2 at 0.7499 0.2500 0.4999; neighbours 6 O at 1.92 Å
Co ×2 at 0.3687 0.1330 0.7479; neighbours 6 O at 1.90–1.94 Å
Co ×1 at 0.0000 0.0000 0.0000; neighbours 6 O at 1.84–1.92 Å
O ×2 at 0.3953 0.4749 0.8030; neighbours 1 Co at 1.92 Å, 2 Mn at 1.92 Å, 3 Li at 2.24–2.34 Å
O ×2 at 0.0289 0.3119 0.0591; neighbours 1 Co at 1.84 Å, 5 Li at 1.88–2.05 Å
O ×2 at 0.6587 0.2111 0.3086; neighbours 1 Co at 1.94 Å, 2 Mn at 1.96 Å, 3 Li at 2.09 Å
O ×2 at 0.2760 0.0949 0.5540; neighbours 3 Co at 1.92 Å, 3 Li at 2.05–2.07 Å
O ×2 at 0.8939 0.9775 0.8005; neighbours 1 Mn at 1.89 Å, 2 Co at 1.90 Å, 3 Li at 2.29–2.39 Å
O ×2 at 0.5270 0.8533 0.0555; neighbours 4 Li at 1.88–1.98 Å, 2 Co at 1.92 Å
O ×2 at 0.1580 0.7096 0.3073; neighbours 1 Mn at 1.93 Å, 2 Co at 1.94 Å, 3 Li at 2.09–2.11 Å
O ×2 at 0.7760 0.5944 0.5540; neighbours 3 Co at 1.92 Å, 3 Li at 2.07–2.08 Å
Volume 259.0 Å³ per formula unit, formation energy -1351 kcal/mol

Li4Co3MnO8
Space group P-1 (No. 2), 16 atoms in the conventional cell
Cell: a = 2.842 Å, b = 6.343 Å, c = 7.509 Å, α = 89.20 °, β = 80.90 °, γ = 77.21 °
Li ×2 at 0.7187 0.3816 0.1319; neighbours 6 O at 2.02–2.32 Å
Li ×2 at 0.7686 0.8749 0.6242; neighbours 6 O at 2.00–2.12 Å
Mn ×1 at 0.5000 0.0000 0.0000; neighbours 6 O at 1.90–2.14 Å
Co ×2 at 0.0215 0.2485 0.7457; neighbours 6 O at 1.91–1.94 Å
Co ×1 at 0.5000 0.5000 0.5000; neighbours 6 O at 1.91 Å
O ×2 at 0.1671 0.9475 0.8111; neighbours 2 Mn at 1.90–2.14 Å, 1 Co at 1.94 Å, 3 Li at 2.00–2.09 Å
O ×2 at 0.6137 0.2070 0.5755; neighbours 3 Co at 1.91 Å, 3 Li at 2.09–2.12 Å
O ×2 at 0.0930 0.4584 0.3283; neighbours 3 Co at 1.91–1.92 Å, 3 Li at 2.07–2.10 Å
O ×2 at 0.5790 0.7016 0.0814; neighbours 2 Co at 1.93–1.94 Å, 1 Mn at 1.96 Å, 3 Li at 2.02–2.32 Å
Volume 130.3 Å³ per formula unit, formation energy -685 kcal/mol

Li9Co5Mn2O16
Space group P1 (No. 1), 32 atoms in the conventional cell
Cell: a = 5.696 Å, b = 7.422 Å, c = 7.426 Å, α = 98.21 °, β = 111.85 °, γ = 112.02 °
Li ×1 at 0.4956 0.6206 0.8741; neighbours 6 O at 1.99–2.11 Å
Li ×1 at 0.4737 0.2347 0.7397; neighbours 6 O at 1.99–2.17 Å
Li ×1 at 0.5089 0.3786 0.1294; neighbours 6 O at 1.95–2.13 Å
Li ×1 at 0.4944 0.0006 0.9938; neighbours 6 O at 2.05–2.13 Å
Li ×1 at 0.5049 0.1230 0.3822; neighbours 6 O at 1.95–2.14 Å
Li ×1 at 0.5282 0.7564 0.2698; neighbours 6 O at 1.99–2.22 Å
Li ×1 at 0.4898 0.8782 0.6149; neighbours 6 O at 2.01–2.19 Å
Li ×1 at 0.5077 0.5086 0.4961; neighbours 6 O at 2.04–2.18 Å
Li ×1 at 0.9983 0.8756 0.6167; neighbours 6 O at 1.97–2.08 Å
Mn ×1 at 0.0006 0.0016 0.9972; neighbours 6 O at 1.85–1.94 Å, 1 Mn at 2.82 Å
Mn ×1 at 0.0018 0.6254 0.8713; neighbours 6 O at 1.85–1.94 Å, 1 Mn at 2.82 Å
Co ×1 at 0.9974 0.2473 0.7485; neighbours 6 O at 1.88–1.95 Å
Co ×1 at 0.9998 0.5011 0.4999; neighbours 6 O at 1.89–1.93 Å
Co ×1 at 0.0000 0.1239 0.3778; neighbours 6 O at 1.89–1.94 Å
Co ×1 at 0.0011 0.7509 0.2528; neighbours 6 O at 1.89–1.97 Å
Co ×1 at 0.9999 0.3751 0.1263; neighbours 6 O at 1.89–1.93 Å
O ×1 at 0.7721 0.7541 0.7715; neighbours 2 Mn at 1.89 Å, 4 Li at 2.00–2.19 Å
O ×1 at 0.7790 0.3873 0.6362; neighbours 1 Mn at 1.89 Å, 2 Co at 1.93 Å, 3 Li at 2.07–2.16 Å
O ×1 at 0.7810 0.5074 0.0079; neighbours 2 Co at 1.91–1.95 Å, 1 Mn at 1.94 Å, 3 Li at 2.08–2.17 Å
O ×1 at 0.7769 0.1318 0.8856; neighbours 1 Mn at 1.90 Å, 2 Co at 1.93 Å, 3 Li at 2.05–2.14 Å
O ×1 at 0.7843 0.2615 0.2607; neighbours 3 Co at 1.89–1.93 Å, 3 Li at 2.07–2.12 Å
O ×1 at 0.7812 0.8856 0.1354; neighbours 2 Co at 1.92 Å, 1 Mn at 1.94 Å, 3 Li at 2.07–2.13 Å
O ×1 at 0.7719 0.0188 0.5065; neighbours 2 Co at 1.88 Å, 4 Li at 1.95–2.07 Å
O ×1 at 0.7735 0.6230 0.3727; neighbours 2 Co at 1.89 Å, 4 Li at 1.95–2.04 Å
O ×1 at 0.2187 0.4923 0.9917; neighbours 1 Mn at 1.91 Å, 2 Co at 1.92–1.95 Å, 3 Li at 2.07–2.18 Å
O ×1 at 0.2267 0.1265 0.8803; neighbours 1 Mn at 1.85 Å, 1 Co at 1.91 Å, 4 Li at 2.01–2.06 Å
O ×1 at 0.2190 0.2397 0.2391; neighbours 2 Co at 1.92–1.94 Å, 1 Mn at 1.92 Å, 3 Li at 2.10–2.14 Å
O ×1 at 0.2225 0.8678 0.1107; neighbours 2 Mn at 1.92 Å, 1 Co at 1.97 Å, 3 Li at 2.05–2.22 Å
O ×1 at 0.2285 0.9946 0.4814; neighbours 2 Co at 1.89 Å, 4 Li at 1.97–2.01 Å
O ×1 at 0.2175 0.6137 0.3639; neighbours 3 Co at 1.90 Å, 3 Li at 2.06–2.11 Å
O ×1 at 0.2289 0.7319 0.7501; neighbours 1 Mn at 1.85 Å, 1 Co at 1.92 Å, 4 Li at 1.99–2.15 Å
O ×1 at 0.2160 0.3623 0.6159; neighbours 3 Co at 1.90–1.93 Å, 3 Li at 2.05–2.18 Å
Volume 255.2 Å³ per formula unit, formation energy -1408 kcal/mol

---

## Crystal structures of MgCoMn2O6 (±1.5 kcal/mol)

A) Cm, 98.1 Å³ per formula unit, relative energy 5.3 kcal/mol
   Mg: 6 O at 2.05–2.12 Å
   Mn: 6 O at 1.89–2.21 Å
   Co: 6 O at 1.89–1.95 Å
   O: 1 to 3 Mn at 1.89–2.21 Å, 0 to 2 Co at 1.89–1.95 Å, 0 to 2 Mg at 2.05–2.12 Å
B) P1, 103.1 Å³ per formula unit, relative energy 0.0 kcal/mol
   Mg: 6 O at 2.05–2.09 Å
   Mn: 6 O at 1.85–2.24 Å
   Co: 6 O at 1.89–1.94 Å
   O: 0 to 2 Co at 1.89–1.94 Å, 1 to 3 Mn at 1.85–2.24 Å, 0 to 2 Mg at 2.05–2.09 Å